# Polymorphs of PdSe (computed, from a machine-learned potential, ±0.3 kcal/mol)

1) P4_2/mbc, 38.8 Å³ per formula unit, relative energy 0.0 kcal/mol
   Pd: 4 Se at 2.40–2.44 Å
   Pd: 4 Se at 2.44–2.46 Å
   Pd: 4 Se at 2.42 Å
   Se: 4 Pd at 2.44–2.46 Å
   Se: 4 Pd at 2.40–2.42 Å

2) P4_2/m, 38.7 Å³ per formula unit, relative energy 0.0 kcal/mol
   Pd: 4 Se at 2.44 Å
   Pd: 4 Se at 2.42 Å
   Pd: 4 Se at 2.44 Å
   Se: 4 Pd at 2.42–2.45 Å


# Polymorphs of PdSe2 (±0.5 kcal/mol)

a) Pbca, 64.8 Å³ per formula unit, relative energy 0.0 kcal/mol; a = 5.713 Å, b = 5.841 Å, c = 7.772 Å
   Pd (0.500, 0.000, 0.000): 4 Se at 2.43 Å
   Se (0.611, 0.118, 0.594): 1 Se at 2.37 Å, 2 Pd at 2.43 Å
b) P-1, 169.6 Å³ per formula unit, relative energy 9.3 kcal/mol; a = 4.607 Å, b = 4.607 Å, c = 16.390 Å, α = 88.3 °, β = 82.0 °, γ = 79.9 °
   Pd (0.000, 0.500, 0.000): 4 Se at 2.44 Å
   Pd (0.500, 0.000, 0.000): 4 Se at 2.44 Å
   Se (0.652, 0.296, 0.103): 1 Se at 2.40 Å, 2 Pd at 2.44 Å
   Se (0.247, 0.701, 0.103): 1 Se at 2.40 Å, 2 Pd at 2.44 Å


# Polymorphs of PdSi (±7 meV/atom)

a) I4/mcm, 38.3 Å³ per formula unit, energy above the lowest 228 meV/atom; a = 8.168 Å, c = 4.588 Å
   Si (0.889, 0.389, 0.000): 5 Pd at 2.42 Å, 1 Si at 2.57 Å
   Pd (0.179, 0.679, 0.500): 5 Si at 2.42 Å, 2 Pd at 2.82 Å
b) Pnma, 28.9 Å³ per formula unit, energy above the lowest 0 meV/atom; a = 5.595 Å, b = 3.392 Å, c = 6.097 Å
   Si (0.678, 0.750, 0.572): 6 Pd at 2.43–2.56 Å
   Pd (0.504, 0.750, 0.191): 6 Si at 2.43–2.56 Å, 6 Pd at 2.88–3.39 Å


# Polymorphs of Pm2Se3 (±3 kJ/mol)

1) Pnma, 127.2 Å³ per formula unit, relative energy 0.0 kJ/mol
   Pm: 8 Se at 3.00–3.44 Å
   Pm: 7 Se at 2.91–2.96 Å
   Se: 5 Pm at 2.91–3.01 Å
   Se: 5 Pm at 2.94–3.01 Å
   Se: 5 Pm at 2.95–3.44 Å
2) I-42d, 125.8 Å³ per formula unit, relative energy 7.9 kJ/mol
   Pm: 8 Se at 2.90–3.24 Å
   Pm: 8 Se at 2.92–3.11 Å
   Pm: 8 Se at 2.93–3.18 Å
   Se: 6 Pm at 2.94–3.24 Å
   Se: 5 Pm at 2.90–3.12 Å
   Se: 5 Pm at 2.90–3.11 Å


# Polymorphs of Pm3Al (±0.6 kcal/mol)

A) P6_3/mmc, 109.4 Å³ per formula unit, energy above the lowest 0.0 kcal/mol; a = 6.851 Å, c = 5.380 Å
   Pm (0.352, 0.176, 0.750): 14 Pm at 3.23–4.97 Å, 4 Al at 3.27–3.43 Å
   Al (0.667, 0.333, 0.250): 12 Pm at 3.27–3.43 Å

B) Pm-3m, 109.6 Å³ per formula unit, energy above the lowest 0.9 kcal/mol; a = 4.786 Å
   Pm (0.500, 0.000, 0.000): 14 Pm at 3.38–4.79 Å, 4 Al at 3.38 Å
   Al (0.500, 0.500, 0.500): 12 Pm at 3.38 Å


# Polymorphs of Pm3Dy (±7 meV/atom)

A) Pm-3m, 127.3 Å³ per formula unit, relative energy 5 meV/atom; a = 5.030 Å
   Pm (0.500, 0.000, 0.000): 4 Dy at 3.56 Å, 8 Pm at 3.56 Å
   Dy (0.500, 0.500, 0.500): 12 Pm at 3.56 Å

B) P6_3/mmc, 129.0 Å³ per formula unit, relative energy 0 meV/atom; a = 7.187 Å, c = 5.769 Å
   Pm (0.335, 0.167, 0.750): 4 Dy at 3.55–3.59 Å, 8 Pm at 3.56–3.61 Å
   Dy (0.667, 0.333, 0.250): 12 Pm at 3.55–3.59 Å